Polymorphs of NdNb3O9 (calculated, machine-learned potential, ±7 meV/atom)

a) C2, 176.1 Å³ per formula unit, relative energy 40 meV/atom
   Nd: 12 O at 2.39–3.25 Å
   Nb: 6 O at 1.82–2.18 Å
   O: 2 Nb at 1.82–2.18 Å, 0 to 3 Nd at 2.39–3.25 Å
b) P2_1/c, 164.2 Å³ per formula unit, relative energy 0 meV/atom
   Nd: 9 O at 2.41–3.30 Å
   Nb: 6 O at 1.78–2.21 Å
   O: 2 Nb at 1.78–2.21 Å, 0 to 2 Nd at 2.41–3.30 Å
c) P-1, 176.0 Å³ per formula unit, relative energy 41 meV/atom
   Nd: 12 O at 2.35–3.14 Å
   Nb: 6 O at 1.82–2.21 Å
   O: 2 Nb at 1.82–2.21 Å, 0 to 3 Nd at 2.35–3.14 Å